# Relaxed crystal structures (calculated, ±3 kJ/mol per atom)

### Hg5N3O11
Space group P-1 (No. 2), 38 atoms in the conventional cell
Cell: a = 7.794 Å, b = 8.408 Å, c = 9.638 Å, α = 73.23 °, β = 82.05 °, γ = 74.39 °
Hg ×2 at 0.6522 0.6267 0.6908; neighbours 1 O at 2.11 Å, 1 Hg at 2.51 Å
Hg ×2 at 0.7701 0.3087 0.7349; neighbours 1 O at 2.08 Å, 1 Hg at 2.51 Å
Hg ×2 at 0.7095 0.0198 0.5350; neighbours 6 O at 2.05–2.77 Å
Hg ×2 at 0.5080 0.9722 0.8749; neighbours 3 O at 2.23–2.69 Å, 1 Hg at 2.57 Å
Hg ×2 at 0.9563 0.8550 0.8861; neighbours 2 O at 1.97–2.05 Å
N ×2 at 0.2517 0.5726 0.9531; neighbours 3 O at 1.22–1.32 Å
N ×2 at 0.8337 0.3129 0.3762; neighbours 3 O at 1.22–1.32 Å
N ×2 at 0.2016 0.2166 0.6823; neighbours 3 O at 1.24–1.26 Å
O ×2 at 0.7919 0.0491 0.7643; neighbours 4 Hg at 1.97–2.48 Å
O ×2 at 0.5381 0.8891 0.6717; neighbours 4 Hg at 2.05–2.77 Å
O ×2 at 0.0921 0.6273 0.0143; neighbours 1 N at 1.32 Å, 1 Hg at 2.05 Å
O ×2 at 0.3194 0.6793 0.8634; neighbours 1 N at 1.23 Å
O ×2 at 0.3213 0.4207 0.9939; neighbours 1 N at 1.22 Å
O ×2 at 0.8914 0.1458 0.3938; neighbours 1 N at 1.32 Å, 1 Hg at 2.10 Å
O ×2 at 0.9259 0.4019 0.2949; neighbours 1 N at 1.22 Å
O ×2 at 0.6922 0.3657 0.4412; neighbours 1 N at 1.23 Å, 1 Hg at 2.76 Å
O ×2 at 0.1403 0.1562 0.8088; neighbours 1 N at 1.26 Å
O ×2 at 0.3559 0.2378 0.6607; neighbours 1 N at 1.24 Å, 1 Hg at 2.69 Å
O ×2 at 0.1067 0.2513 0.5768; neighbours 1 N at 1.26 Å, 1 Hg at 2.76 Å
Volume 290.6 Å³ per formula unit, formation energy -566 kJ/mol

### RbScS2O8
Space group P-3m1 (No. 164), 12 atoms in the conventional cell
Cell: a = 5.223 Å, c = 7.866 Å
Rb ×1 at 0.0000 0.0000 0.0000; neighbours 12 O at 3.10–3.14 Å
Sc ×1 at 0.0000 0.0000 0.5000; neighbours 6 O at 2.06 Å
S ×2 at 0.3333 0.6667 0.7255; neighbours 4 O at 1.44–1.48 Å
O ×6 at 0.1807 0.3614 0.6595; neighbours 1 S at 1.48 Å, 1 Sc at 2.06 Å, 1 Rb at 3.14 Å
O ×2 at 0.3333 0.6667 0.9083; neighbours 1 S at 1.44 Å, 3 Rb at 3.10 Å
Volume 185.8 Å³ per formula unit, formation energy -2689 kJ/mol

---

# Relaxed crystal structures (±0.05 eV per atom)

NbP2
Space group I4_1/amd (No. 141), 24 atoms in the conventional cell, origin choice 2
Cell: a = 6.052 Å, c = 11.194 Å
Nb ×8 at 0.0000 0.0000 0.5000; neighbours 6 P at 2.48–2.59 Å, 6 Nb at 3.03–3.52 Å
P ×16 at 0.0000 0.4275 0.7281; neighbours 1 P at 2.15 Å, 3 Nb at 2.48–2.59 Å
Volume 51.3 Å³ per formula unit, formation energy -0.93 eV per formula unit

Li4MnW3O12
Space group P1 (No. 1), 20 atoms in the conventional cell
Cell: a = 4.948 Å, b = 4.992 Å, c = 8.909 Å, α = 89.85 °, β = 89.70 °, γ = 89.94 °
Li ×1 at 0.0026 0.0053 0.7039; neighbours 6 O at 2.10–2.20 Å
Li ×1 at 0.5012 0.0022 0.8431; neighbours 4 O at 1.87–2.25 Å
Li ×1 at 0.9456 0.4046 0.4050; neighbours 4 O at 1.84–2.07 Å
Li ×1 at 0.4961 0.5026 0.1915; neighbours 4 O at 1.91–2.16 Å
Mn ×1 at 0.9973 0.0024 0.1045; neighbours 6 O at 2.10–2.32 Å
W ×1 at 0.5029 0.5070 0.6198; neighbours 6 O at 1.80–2.15 Å
W ×1 at 0.9995 0.5036 0.9335; neighbours 6 O at 1.80–2.26 Å
W ×1 at 0.5002 0.9999 0.3922; neighbours 6 O at 1.78–2.20 Å
O ×1 at 0.2835 0.8508 0.2578; neighbours 1 W at 1.78 Å, 1 Mn at 2.11 Å, 1 Li at 2.11 Å
O ×1 at 0.7385 0.1682 0.2673; neighbours 1 W at 1.82 Å, 2 Li at 1.99–2.16 Å, 1 Mn at 2.10 Å
O ×1 at 0.3003 0.8159 0.5736; neighbours 2 W at 1.88–2.10 Å, 1 Li at 2.10 Å
O ×1 at 0.7220 0.2105 0.5692; neighbours 2 W at 1.89–2.20 Å, 2 Li at 2.07–2.10 Å
O ×1 at 0.1894 0.8103 0.8920; neighbours 1 W at 1.83 Å, 2 Li at 1.87–2.15 Å, 1 Mn at 2.32 Å
O ×1 at 0.8107 0.1964 0.8924; neighbours 1 W at 1.84 Å, 2 Li at 1.87–2.15 Å, 1 Mn at 2.32 Å
O ×1 at 0.7095 0.6951 0.4354; neighbours 2 W at 1.88–2.15 Å, 1 Li at 1.88 Å
O ×1 at 0.2994 0.3111 0.4376; neighbours 1 Li at 1.84 Å, 2 W at 1.89–2.15 Å
O ×1 at 0.7686 0.6564 0.0647; neighbours 1 W at 1.80 Å, 1 Li at 1.91 Å, 1 Mn at 2.10 Å
O ×1 at 0.2296 0.3490 0.0638; neighbours 1 W at 1.80 Å, 1 Li at 1.91 Å, 1 Mn at 2.11 Å
O ×1 at 0.7372 0.6613 0.7480; neighbours 2 W at 1.81–2.25 Å, 2 Li at 2.20–2.23 Å
O ×1 at 0.2661 0.3474 0.7458; neighbours 2 W at 1.80–2.26 Å, 2 Li at 2.18–2.25 Å
Volume 220.1 Å³ per formula unit, formation energy -46.08 eV per formula unit

Na14Hf4Zr4Si11SO48
Space group P1 (No. 1), 246 atoms in the conventional cell
Cell: a = 9.114 Å, b = 15.779 Å, c = 22.123 Å, α = 89.84 °, β = 89.97 °, γ = 90.00 °
Na: neighbours 6 to 8 O at 2.34–3.05 Å
Hf: neighbours 6 O at 1.95–2.34 Å
Zr: neighbours 6 O at 1.97–2.32 Å
Si: neighbours 4 O at 1.60–1.64 Å
S: neighbours 4 O at 1.46 Å
O: neighbours 0 to 1 S at 1.46 Å, 0 to 1 Zr at 1.97–2.32 Å, 0 to 3 Na at 2.34–3.05 Å, 0 to 1 Si at 1.60–1.64 Å, 0 to 1 Hf at 1.95–2.34 Å
Volume 1060.5 Å³ per formula unit, formation energy -250.50 eV per formula unit

KMgH12PO10
Space group Pmn2_1 (No. 31), 50 atoms in the conventional cell
Cell: a = 6.855 Å, b = 6.109 Å, c = 11.011 Å
K ×2 at 0.5000 0.1304 0.5054; neighbours 8 O at 2.78–3.53 Å
Mg ×2 at 0.5000 0.1251 0.8540; neighbours 6 O at 2.05–2.11 Å
P ×2 at 0.5000 0.4952 0.2296; neighbours 4 O at 1.53 Å
H ×2 at 0.5000 0.7752 0.0223; neighbours 1 O at 0.99 Å
H ×2 at 0.0000 0.3227 0.3903; neighbours 1 O at 0.97 Å
H ×4 at 0.8831 0.4945 0.2366; neighbours 1 O at 0.99 Å
H ×4 at 0.7036 0.2865 0.0460; neighbours 1 O at 0.99 Å
H ×4 at 0.6772 0.6741 0.4265; neighbours 1 O at 0.99 Å
H ×4 at 0.7509 0.1229 0.2200; neighbours 1 O at 0.99 Å
H ×4 at 0.6812 0.8774 0.2098; neighbours 1 O at 0.99 Å
O ×2 at 0.5000 0.5130 0.3684; neighbours 1 P at 1.53 Å, 1 K at 2.78 Å
O ×2 at 0.5000 0.7258 0.1718; neighbours 1 P at 1.55 Å
O ×4 at 0.6844 0.3743 0.1865; neighbours 1 P at 1.54 Å
O ×2 at 0.0000 0.1858 0.4352; neighbours 2 H at 0.97–0.99 Å, 1 Mg at 2.10 Å, 2 K at 3.53 Å
O ×2 at 0.0000 0.5589 0.2759; neighbours 2 H at 0.99 Å, 1 Mg at 2.11 Å, 1 K at 3.53 Å
O ×4 at 0.7281 0.2245 0.9645; neighbours 2 H at 0.99 Å, 1 Mg at 2.07 Å, 1 K at 2.89 Å
O ×4 at 0.7959 0.9704 0.2286; neighbours 2 H at 0.99 Å, 1 Mg at 2.05 Å, 1 K at 2.89 Å
Volume 230.6 Å³ per formula unit, formation energy -40.35 eV per formula unit